Relaxed crystal structure (computed, from a machine-learned potential, ±0.05 eV per atom)

### Lu3Cu4Si4
Space group Immm (No. 71), 22 atoms in the conventional cell
Cell: a = 4.045 Å, b = 6.451 Å, c = 13.384 Å
Lu ×2 at 0.0000 0.5000 0.5000
Lu ×4 at 0.5000 0.5000 0.8713
Cu ×8 at 0.5000 0.6921 0.6698
Si ×4 at 0.5000 0.0000 0.7835
Si ×4 at 0.5000 0.1864 0.5000
Volume 174.6 Å³ per formula unit, formation energy -7.12 eV per formula unit

* * *

Relaxed crystal structures (±0.05 eV/atom)

Lu3Cu11Si4
Space group P6_3/mmc (No. 194), 36 atoms in the conventional cell
Cell: a = 8.298 Å, c = 8.486 Å
Lu ×6 at 0.1989 0.3978 0.2500
Cu ×6 at 0.5657 0.1313 0.2500
Cu ×12 at 0.1493 0.2987 0.5902
Cu ×4 at 0.3333 0.6667 0.9947
Si ×6 at 0.5000 0.0000 0.0000
Si ×2 at 0.0000 0.0000 0.2500
Volume 253.0 Å³ per formula unit, formation energy -0.331 eV/atom

---

LuCu2Si2
Space group I4/mmm (No. 139), 10 atoms in the conventional cell
Cell: a = 3.888 Å, c = 9.955 Å
Lu ×2 at 0.5000 0.5000 0.5000
Cu ×4 at 0.5000 0.0000 0.7500
Si ×4 at 0.0000 0.0000 0.6156
Volume 75.2 Å³ per formula unit, formation energy -0.549 eV/atom